## Solid-state reactions, energies at 0 K (calculated, machine-learned potential)

6 AgBr + Al2Te3 → 3 Ag2Te + 2 AlBr3   −257 ± 50 kJ/mol
Ca3N2 + 2 GaF3 → 3 CaF2 + 2 GaN   −1285 ± 40 kJ/mol
3 Na2Te + 2 YN → 2 Na3N + Y2Te3   1054 ± 40 kJ/mol
3 Cs2O + 2 LaBr3 → 6 CsBr + La2O3   −1405 ± 30 kJ/mol


6 AgBr + Nd2Te3 -> 3 Ag2Te + 2 NdBr3   -93 ± 12 kcal/mol
La2Se3 + 2 LuCl3 -> 2 LaCl3 + Lu2Se3   -37 ± 9 kcal/mol
3 Li2S + 2 ScI3 -> 6 LiI + Sc2S3   -85 ± 9 kcal/mol


## Mixtures of solids and their lowest-energy products at 0 K

AgBr + Au: no products of lower energy found

As2S3 + 2 Eu = As + AsS + 2 EuS
Formation energies (eV): As2S3 −0.914; Eu 0.000; As 0.000; AsS −0.345; EuS −4.955.
ΔE = 1×(0.000) + 1×(−0.345) + 2×(−4.955) − 1×(−0.914) − 2×(0.000) ≈ −9.34 ± 0.2 eV

TiS2 + Ac2S3: no products of lower energy found